## Crystal structures (calculated, from a machine-learned potential, ±0.03 eV/atom)

### Li2VOF4
Space group P1 (No. 1), 32 atoms in the conventional cell
Cell: a = 5.165 Å, b = 7.524 Å, c = 9.206 Å, α = 91.91 °, β = 91.35 °, γ = 96.14 °
Li ×1 at 0.9059 0.6691 0.3037; neighbours 5 F at 1.83–2.12 Å
Li ×1 at 0.8014 0.5283 0.9924; neighbours 3 F at 1.88–2.00 Å, 1 O at 2.04 Å
Li ×1 at 0.8328 0.0516 0.9735; neighbours 5 F at 1.93–2.06 Å
Li ×1 at 0.7515 0.0979 0.6514; neighbours 5 F at 1.86–2.06 Å
Li ×1 at 0.1881 0.4250 0.1559; neighbours 5 F at 1.80–2.10 Å
Li ×1 at 0.1934 0.4072 0.5082; neighbours 3 F at 1.83–1.98 Å, 2 O at 2.01–2.15 Å
Li ×1 at 0.2124 0.9079 0.5204; neighbours 5 F at 1.86–2.23 Å
Li ×1 at 0.3447 0.8947 0.8442; neighbours 5 F at 1.85–2.23 Å
V ×1 at 0.6328 0.2392 0.3669; neighbours 2 O at 1.63–2.45 Å, 4 F at 1.88–1.93 Å
V ×1 at 0.7321 0.6626 0.6224; neighbours 2 O at 1.62 Å, 3 F at 1.89–1.93 Å
V ×1 at 0.3724 0.8625 0.1666; neighbours 5 F at 1.86–2.01 Å, 1 O at 2.06 Å
V ×1 at 0.2663 0.2643 0.8697; neighbours 1 O at 1.58 Å, 5 F at 1.90–2.50 Å
O ×1 at 0.8217 0.6112 0.7838; neighbours 1 V at 1.62 Å, 1 Li at 2.04 Å
O ×1 at 0.5752 0.4883 0.5379; neighbours 2 V at 1.63–2.45 Å, 1 Li at 2.01 Å
O ×1 at 0.6251 0.0752 0.2464; neighbours 2 V at 1.63–2.06 Å
O ×1 at 0.2382 0.3934 0.7398; neighbours 1 V at 1.58 Å, 1 Li at 2.15 Å
F ×1 at 0.0514 0.0522 0.7929; neighbours 1 V at 1.95 Å, 3 Li at 2.03–2.08 Å
F ×1 at 0.8484 0.8929 0.5578; neighbours 2 Li at 1.86–1.91 Å, 1 V at 1.89 Å
F ×1 at 0.1950 0.0179 0.0449; neighbours 2 V at 1.93–2.50 Å, 2 Li at 2.01–2.23 Å
F ×1 at 0.9136 0.2359 0.5022; neighbours 2 Li at 1.83–1.90 Å, 1 V at 1.89 Å
F ×1 at 0.4706 0.4038 0.0158; neighbours 2 Li at 1.88–1.99 Å, 1 V at 1.90 Å
F ×1 at 0.3223 0.3351 0.3167; neighbours 2 Li at 1.80–1.98 Å, 1 V at 1.88 Å
F ×1 at 0.5687 0.7093 0.2646; neighbours 1 Li at 1.83 Å, 1 V at 1.86 Å
F ×1 at 0.4402 0.7897 0.6723; neighbours 2 Li at 1.85–2.09 Å, 1 V at 1.93 Å
F ×1 at 0.5552 0.1262 0.8302; neighbours 1 V at 1.94 Å, 3 Li at 1.96–2.06 Å
F ×1 at 0.4451 0.1201 0.5209; neighbours 2 Li at 1.89–1.99 Å, 1 V at 1.93 Å
F ×1 at 0.5858 0.8442 0.9970; neighbours 2 Li at 1.93 Å, 1 V at 1.94 Å
F ×1 at 0.9791 0.3092 0.9913; neighbours 1 V at 1.93 Å, 3 Li at 1.96–2.00 Å
F ×1 at 0.1476 0.8836 0.3213; neighbours 2 Li at 1.86–1.93 Å, 1 V at 1.87 Å
F ×1 at 0.0366 0.6237 0.5123; neighbours 3 Li at 1.89–2.23 Å, 1 V at 1.93 Å
F ×1 at 0.1047 0.6574 0.1057; neighbours 3 Li at 1.91–2.12 Å, 1 V at 2.01 Å
F ×1 at 0.8420 0.4203 0.2709; neighbours 2 Li at 1.88–2.10 Å, 1 V at 1.90 Å
Volume 88.8 Å³ per formula unit, formation energy -2.990 eV/atom

### LiV3OF11
Space group P1 (No. 1), 16 atoms in the conventional cell
Cell: a = 5.393 Å, b = 6.264 Å, c = 7.470 Å, α = 108.27 °, β = 110.58 °, γ = 97.88 °
Li ×1 at 0.6450 0.4169 0.2626; neighbours 4 F at 1.83–1.90 Å
V ×1 at 0.2436 0.8209 0.6524; neighbours 5 F at 1.71–1.98 Å, 1 O at 1.92 Å
V ×1 at 0.1320 0.2782 0.7917; neighbours 5 F at 1.71–2.06 Å, 1 O at 1.82 Å
V ×1 at 0.9969 0.0737 0.0736; neighbours 5 F at 1.69–1.98 Å, 1 O at 2.02 Å
O ×1 at 0.1111 0.0078 0.8361; neighbours 3 V at 1.82–2.02 Å
F ×1 at 0.6106 0.9616 0.8801; neighbours 2 V at 1.94 Å
F ×1 at 0.9967 0.3526 0.0032; neighbours 2 V at 1.92–1.98 Å
F ×1 at 0.4015 0.7241 0.4924; neighbours 1 V at 1.71 Å
F ×1 at 0.8841 0.2219 0.2624; neighbours 1 V at 1.78 Å, 1 Li at 1.89 Å
F ×1 at 0.2012 0.5821 0.7415; neighbours 2 V at 1.84–2.06 Å
F ×1 at 0.2713 0.1155 0.6051; neighbours 2 V at 1.90–1.98 Å
F ×1 at 0.8994 0.6976 0.4475; neighbours 1 V at 1.80 Å, 1 Li at 1.83 Å
F ×1 at 0.4708 0.4288 0.9974; neighbours 1 V at 1.80 Å, 1 Li at 1.90 Å
F ×1 at 0.8070 0.2239 0.6065; neighbours 1 V at 1.71 Å
F ×1 at 0.0003 0.8026 0.0706; neighbours 1 V at 1.69 Å
F ×1 at 0.3509 0.2180 0.2553; neighbours 1 V at 1.80 Å, 1 Li at 1.85 Å
Volume 215.5 Å³ per formula unit, formation energy -2.861 eV/atom